## Crystal structures of Ba3Zr2S7 (calculated, machine-learned potential, ±7 meV/atom)

1) P4_2/mnm, 314.6 Å³ per formula unit, energy above the lowest 0 meV/atom; a = 7.069 Å, c = 25.180 Å
   Ba (0.754, 0.246, 0.500): 12 S at 3.21–3.89 Å
   Ba (0.264, 0.736, 0.681): 9 S at 3.08–3.91 Å
   Zr (0.249, 0.249, 0.600): 6 S at 2.50–2.55 Å
   S (0.500, 0.000, 0.405): 2 Zr at 2.50 Å, 4 Ba at 3.30–3.46 Å
   S (0.000, 0.000, 0.612): 2 Zr at 2.51 Å, 4 Ba at 3.16–3.74 Å
   S (0.284, 0.284, 0.698): 1 Zr at 2.50 Å, 5 Ba at 3.08–3.91 Å
   S (0.500, 0.500, 0.418): 2 Zr at 2.55 Å, 4 Ba at 3.27–3.43 Å
   S (0.794, 0.794, 0.500): 2 Zr at 2.55 Å, 4 Ba at 3.21–3.89 Å

2) I4/mmm, 314.6 Å³ per formula unit, energy above the lowest 8 meV/atom; a = 4.970 Å, c = 25.474 Å
   Ba (0.000, 0.000, 0.181): 9 S at 3.08–3.54 Å
   Ba (0.000, 0.000, 0.000): 12 S at 3.48–3.51 Å
   Zr (0.500, 0.500, 0.900): 6 S at 2.49–2.56 Å
   S (0.500, 0.000, 0.096): 2 Zr at 2.49 Å, 4 Ba at 3.29–3.48 Å
   S (0.500, 0.500, 0.000): 2 Zr at 2.56 Å, 4 Ba at 3.51 Å
   S (0.500, 0.500, 0.801): 1 Zr at 2.50 Å, 5 Ba at 3.08–3.54 Å

## Crystal structures of Ba4CaZr5O15 (±16 kJ/mol)

A) P4/mmm, 361.4 Å³ per formula unit, energy above the lowest 25.9 kJ/mol
   Ba: 12 O at 2.95–2.98 Å
   Ca: 12 O at 2.87–2.95 Å
   Zr: 6 O at 2.02–2.11 Å
   O: 2 Zr at 2.02–2.11 Å, 0 to 4 Ca at 2.87–2.95 Å, 0 to 4 Ba at 2.95–2.98 Å
B) P4/m, 361.4 Å³ per formula unit, energy above the lowest 26.9 kJ/mol
   Ba: 12 O at 2.93–3.02 Å
   Ca: 12 O at 2.87–2.92 Å
   Zr: 6 O at 2.06–2.10 Å
   O: 2 Zr at 2.06–2.10 Å, 0 to 2 Ca at 2.87–2.92 Å, 2 to 4 Ba at 2.93–3.02 Å
C) Cmmm, 361.4 Å³ per formula unit, energy above the lowest 28.3 kJ/mol
   Ba: 12 O at 2.91–3.05 Å
   Ca: 12 O at 2.83–2.95 Å
   Zr: 6 O at 2.06–2.10 Å
   O: 2 Zr at 2.06–2.10 Å, 2 to 4 Ba at 2.91–3.05 Å, 0 to 2 Ca at 2.83–2.95 Å
D) I-42m, 358.1 Å³ per formula unit, energy above the lowest 0.0 kJ/mol
   Ba: 12 O at 2.73–3.32 Å
   Ca: 8 O at 2.53–2.93 Å
   Zr: 6 O at 2.06–2.12 Å
   O: 2 Zr at 2.06–2.12 Å, 2 to 4 Ba at 2.73–3.32 Å, 0 to 2 Ca at 2.53–2.93 Å